## Relaxed crystal structure (calculated, machine-learned potential, ±0.03 eV per atom)

### CaSnS3
Space group P-1 (No. 2), 90 atoms in the conventional cell
Cell: a = 12.052 Å, b = 12.793 Å, c = 16.965 Å, α = 79.40 °, β = 86.64 °, γ = 65.65 °
Ca ×2 at 0.5642 0.8951 0.8872; neighbours 6 S at 2.78–2.89 Å
Ca ×2 at 0.2932 0.9018 0.2514; neighbours 7 S at 2.72–3.18 Å
Ca ×2 at 0.9737 0.8125 0.6494; neighbours 6 S at 2.77–2.96 Å
Ca ×2 at 0.6167 0.3647 0.9665; neighbours 6 S at 2.78–2.99 Å
Ca ×2 at 0.2418 0.4444 0.2426; neighbours 6 S at 2.69–2.99 Å
Ca ×2 at 0.9004 0.3904 0.5189; neighbours 6 S at 2.69–3.00 Å
Ca ×2 at 0.7739 0.9976 0.0142; neighbours 7 S at 2.84–3.61 Å
Ca ×2 at 0.4735 0.0421 0.3772; neighbours 6 S at 2.76–2.90 Å
Ca ×2 at 0.0746 0.0961 0.6865; neighbours 7 S at 2.87–3.19 Å
Sn ×2 at 0.5750 0.2251 0.2356; neighbours 4 S at 2.39–2.44 Å
Sn ×2 at 0.2461 0.2822 0.5083; neighbours 4 S at 2.31–2.48 Å
Sn ×2 at 0.9905 0.3066 0.8806; neighbours 5 S at 2.36–2.68 Å
Sn ×2 at 0.8317 0.4660 0.0614; neighbours 3 S at 2.39–2.47 Å
Sn ×2 at 0.4699 0.4404 0.4034; neighbours 3 S at 2.54–2.73 Å
Sn ×2 at 0.1490 0.5079 0.6935; neighbours 4 S at 2.35–2.45 Å
Sn ×2 at 0.6703 0.8053 0.1778; neighbours 4 S at 2.35–2.40 Å
Sn ×2 at 0.2767 0.8476 0.4932; neighbours 6 S at 2.52–3.33 Å
Sn ×2 at 0.0098 0.7786 0.8838; neighbours 3 S at 2.37–2.53 Å
S ×2 at 0.3771 0.2159 0.2452; neighbours 1 Sn at 2.43 Å, 3 Ca at 2.69–2.78 Å
S ×2 at 0.1066 0.1964 0.5100; neighbours 1 Sn at 2.35 Å, 3 Ca at 2.71–3.10 Å
S ×2 at 0.7433 0.2363 0.8449; neighbours 1 S at 2.06 Å, 2 Ca at 2.79–2.84 Å
S ×2 at 0.6200 0.1921 0.0995; neighbours 1 Sn at 2.41 Å, 3 Ca at 2.84–2.99 Å
S ×2 at 0.2477 0.4379 0.4047; neighbours 2 Sn at 2.41–2.69 Å, 2 Ca at 2.69–2.74 Å
S ×2 at 0.1697 0.1286 0.8269; neighbours 2 Sn at 2.40–2.68 Å, 2 Ca at 2.84–2.87 Å
S ×2 at 0.6899 0.0757 0.3429; neighbours 2 Sn at 2.39–3.21 Å, 2 Ca at 2.83–2.87 Å
S ×2 at 0.4517 0.1617 0.5108; neighbours 2 Sn at 2.31–3.22 Å, 2 Ca at 2.77–2.90 Å
S ×2 at 0.9178 0.3309 0.7492; neighbours 1 Sn at 2.36 Å, 2 Ca at 2.75–3.16 Å
S ×2 at 0.8692 0.6442 0.0460; neighbours 2 Sn at 2.47–2.49 Å
S ×2 at 0.3513 0.6712 0.3407; neighbours 1 S at 2.10 Å, 1 Sn at 2.73 Å, 1 Ca at 2.88 Å
S ×2 at 0.2074 0.6425 0.6077; neighbours 2 Sn at 2.35–3.33 Å, 2 Ca at 2.76–2.91 Å
S ×2 at 0.6258 0.4879 0.0828; neighbours 1 Sn at 2.39 Å, 2 Ca at 2.78–2.82 Å
S ×2 at 0.4955 0.4275 0.2551; neighbours 2 Sn at 2.44–2.54 Å, 1 Ca at 2.99 Å
S ×2 at 0.9659 0.6156 0.7544; neighbours 1 Sn at 2.36 Å, 2 Ca at 2.84–2.90 Å
S ×2 at 0.8002 0.4646 0.9196; neighbours 2 Sn at 2.46–2.51 Å, 2 Ca at 2.77–2.99 Å
S ×2 at 0.6777 0.6137 0.2235; neighbours 2 Sn at 2.37–2.40 Å
S ×2 at 0.1053 0.4033 0.6008; neighbours 2 Sn at 2.45–2.48 Å, 2 Ca at 2.98–3.00 Å
S ×2 at 0.5963 0.9022 0.0479; neighbours 1 Sn at 2.35 Å, 3 Ca at 2.80–2.89 Å
S ×2 at 0.2576 0.0117 0.3796; neighbours 1 Sn at 2.52 Å, 3 Ca at 2.72–2.78 Å
S ×2 at 0.0843 0.8676 0.7705; neighbours 1 Sn at 2.37 Å, 2 Ca at 2.85–2.97 Å
S ×2 at 0.5115 0.9220 0.2516; neighbours 1 Sn at 2.35 Å, 3 Ca at 2.75–2.88 Å
S ×2 at 0.0589 0.9617 0.5497; neighbours 1 S at 2.08 Å, 1 Sn at 2.65 Å, 2 Ca at 2.79–3.19 Å
S ×2 at 0.7960 0.8971 0.8720; neighbours 1 Sn at 2.39 Å, 3 Ca at 2.80–2.88 Å
S ×2 at 0.3892 0.8144 0.1033; neighbours 1 S at 2.06 Å, 3 Ca at 2.79–2.92 Å
S ×2 at 0.1821 0.7675 0.3872; neighbours 1 S at 2.10 Å, 1 Sn at 2.73 Å, 3 Ca at 2.81–3.18 Å
S ×2 at 0.0351 0.8437 0.0109; neighbours 2 Sn at 2.51–2.53 Å, 2 Ca at 2.95–3.61 Å
Volume 130.1 Å³ per formula unit, formation energy -5.36 eV per formula unit